Relaxed crystal structures (calculated, ±0.05 eV per atom)

RbMg6Hf
Space group P-6m2 (No. 187), 8 atoms in the conventional cell
Cell: a = 6.693 Å, c = 5.241 Å
Rb ×1 at 0.3333 0.6667 0.0000; neighbours 12 Mg at 3.34 Å, 6 Hf at 4.67 Å, 2 Rb at 5.24 Å
Hf ×1 at 0.0000 0.0000 0.5000; neighbours 12 Mg at 3.19–3.35 Å, 6 Rb at 4.67 Å
Mg ×3 at 0.8427 0.1573 0.0000; neighbours 6 Mg at 3.16–3.25 Å, 2 Hf at 3.19 Å, 2 Rb at 3.35 Å
Mg ×3 at 0.5117 0.4883 0.5000; neighbours 6 Mg at 3.11–3.25 Å, 2 Rb at 3.34 Å, 2 Hf at 3.35 Å
Volume 203.3 Å³ per formula unit, formation energy 2.34 eV per formula unit

RbMg14Hf
Space group P-6m2 (No. 187), 16 atoms in the conventional cell
Cell: a = 6.577 Å, c = 10.450 Å
Rb ×1 at 0.0000 0.0000 0.0000; neighbours 12 Mg at 3.29–3.40 Å
Hf ×1 at 0.0000 0.0000 0.5000; neighbours 12 Mg at 3.09–3.29 Å
Mg ×3 at 0.0111 0.5055 0.0000; neighbours 10 Mg at 3.18–3.40 Å, 2 Rb at 3.29 Å
Mg ×3 at 0.9970 0.4985 0.5000; neighbours 10 Mg at 3.08–3.32 Å, 2 Hf at 3.29 Å
Mg ×6 at 0.1687 0.8313 0.2680; neighbours 10 Mg at 3.08–3.36 Å, 1 Hf at 3.09 Å, 1 Rb at 3.40 Å
Mg ×2 at 0.6667 0.3333 0.2444; neighbours 12 Mg at 3.22–3.30 Å
Volume 391.5 Å³ per formula unit, formation energy 2.79 eV per formula unit

MgHf2Re
Space group Fm-3m (No. 225), 16 atoms in the conventional cell
Cell: a = 6.677 Å
Hf ×8 at 0.7500 0.7500 0.7500; neighbours 4 Re at 2.89 Å, 4 Mg at 2.89 Å, 6 Hf at 3.34 Å
Mg ×4 at 0.5000 0.0000 0.5000; neighbours 8 Hf at 2.89 Å, 6 Re at 3.34 Å
Re ×4 at 0.0000 0.0000 0.5000; neighbours 8 Hf at 2.89 Å, 6 Mg at 3.34 Å
Volume 74.4 Å³ per formula unit, formation energy -0.46 eV per formula unit

Relaxed crystal structures (±0.05 eV/atom)

### Mg14HfSb
Space group P-6m2 (No. 187), 16 atoms in the conventional cell
Cell: a = 6.353 Å, c = 10.233 Å
Hf ×1 at 0.0000 0.0000 0.5000; neighbours 12 Mg at 3.10–3.18 Å
Mg ×3 at 0.9962 0.4981 0.0000; neighbours 10 Mg at 3.14–3.21 Å, 2 Sb at 3.18 Å
Mg ×3 at 0.0066 0.5033 0.5000; neighbours 10 Mg at 3.11–3.24 Å, 2 Hf at 3.18 Å
Mg ×6 at 0.1628 0.8372 0.2522; neighbours 10 Mg at 3.10–3.25 Å, 1 Hf at 3.10 Å, 1 Sb at 3.14 Å
Mg ×2 at 0.6667 0.3333 0.2557; neighbours 12 Mg at 3.12–3.18 Å
Sb ×1 at 0.0000 0.0000 0.0000; neighbours 12 Mg at 3.14–3.18 Å
Volume 357.7 Å³ per formula unit, formation energy -0.014 eV/atom

### Mg14HfSb
Space group Amm2 (No. 38), 32 atoms in the conventional cell
Cell: a = 10.413 Å, b = 6.175 Å, c = 11.066 Å
Hf ×2 at 0.5000 0.0000 0.6683; neighbours 2 Sb at 3.09 Å, 10 Mg at 3.15–3.18 Å
Mg ×2 at 0.0000 0.5000 0.6685; neighbours 12 Mg at 3.09–3.18 Å
Mg ×2 at 0.0000 0.0000 0.6685; neighbours 12 Mg at 3.09–3.17 Å
Mg ×4 at 0.5000 0.7480 0.4176; neighbours 8 Mg at 3.06–3.19 Å, 2 Hf at 3.16–3.18 Å, 2 Sb at 3.16 Å
Mg ×4 at 0.0000 0.7500 0.4187; neighbours 12 Mg at 3.09–3.19 Å
Mg ×8 at 0.2497 0.7544 0.5821; neighbours 10 Mg at 3.03–3.21 Å, 1 Hf at 3.16 Å, 1 Sb at 3.19 Å
Mg ×4 at 0.2478 0.0000 0.3331; neighbours 11 Mg at 3.09–3.19 Å, 1 Sb at 3.20 Å
Mg ×4 at 0.2513 0.5000 0.3297; neighbours 11 Mg at 3.09–3.21 Å, 1 Hf at 3.15 Å
Sb ×2 at 0.5000 0.5000 0.6686; neighbours 2 Hf at 3.09 Å, 10 Mg at 3.16–3.20 Å
Volume 355.8 Å³ per formula unit, formation energy -0.014 eV/atom

### Mg6HfSb
Space group Amm2 (No. 38), 16 atoms in the conventional cell
Cell: a = 5.224 Å, b = 6.027 Å, c = 11.122 Å
Hf ×2 at 0.5000 0.5000 0.1723; neighbours 2 Sb at 3.01 Å, 10 Mg at 3.14–3.19 Å
Mg ×4 at 0.5000 0.2517 0.4204; neighbours 8 Mg at 2.99–3.18 Å, 2 Hf at 3.14–3.19 Å, 2 Sb at 3.15–3.17 Å
Mg ×4 at 0.0000 0.7415 0.0779; neighbours 8 Mg at 2.91–3.22 Å, 2 Hf at 3.17 Å, 2 Sb at 3.21 Å
Mg ×2 at 0.0000 0.0000 0.3310; neighbours 10 Mg at 3.01–3.22 Å, 2 Sb at 3.17 Å
Mg ×2 at 0.0000 0.5000 0.3295; neighbours 10 Mg at 3.01–3.18 Å, 2 Hf at 3.14 Å
Sb ×2 at 0.5000 0.0000 0.1699; neighbours 2 Hf at 3.01 Å, 10 Mg at 3.15–3.21 Å
Volume 175.1 Å³ per formula unit, formation energy -0.031 eV/atom

### Mg6HfSi
Space group Amm2 (No. 38), 16 atoms in the conventional cell
Cell: a = 4.839 Å, b = 6.294 Å, c = 10.782 Å
Hf ×2 at 0.5000 0.5000 0.1786; neighbours 2 Si at 2.84 Å, 10 Mg at 3.05–3.19 Å
Mg ×4 at 0.0000 0.2492 0.0827; neighbours 1 Si at 2.98 Å, 8 Mg at 2.98–3.16 Å, 2 Hf at 3.07 Å
Mg ×2 at 0.0000 0.5000 0.8302; neighbours 10 Mg at 2.99–3.15 Å, 2 Si at 3.15 Å
Mg ×4 at 0.5000 0.2514 0.9207; neighbours 8 Mg at 2.98–3.16 Å, 2 Hf at 3.05–3.19 Å, 2 Si at 3.10 Å
Mg ×2 at 0.5000 0.5000 0.6672; neighbours 10 Mg at 2.99–3.15 Å, 2 Hf at 3.15 Å
Si ×2 at 0.0000 0.5000 0.3174; neighbours 2 Hf at 2.84 Å, 8 Mg at 2.98–3.15 Å
Volume 164.2 Å³ per formula unit, formation energy 0.064 eV/atom